Crystal structure (computed, from a machine-learned potential, ±0.7 kcal/mol per atom)

### MgCuTb2Ge4O12
Space group P1 (No. 1), 20 atoms in the conventional cell
Cell: a = 5.110 Å, b = 7.279 Å, c = 7.859 Å, α = 68.75 °, β = 88.38 °, γ = 75.12 °
Tb ×1 at 0.0515 0.7807 0.4141; neighbours 7 O at 2.25–2.74 Å
Tb ×1 at 0.9328 0.2413 0.5747; neighbours 7 O at 2.27–2.49 Å
Mg ×1 at 0.5100 0.0102 0.0048; neighbours 6 O at 1.98–2.32 Å
Cu ×1 at 0.0890 0.7983 0.9978; neighbours 3 O at 1.90–2.19 Å
Ge ×1 at 0.5590 0.8476 0.7364; neighbours 4 O at 1.71–1.80 Å
Ge ×1 at 0.4386 0.1807 0.2694; neighbours 4 O at 1.73–1.83 Å
Ge ×1 at 0.6268 0.5696 0.1807; neighbours 4 O at 1.76–2.02 Å
Ge ×1 at 0.3673 0.4214 0.8064; neighbours 4 O at 1.72–1.79 Å
O ×1 at 0.7802 0.9435 0.5840; neighbours 1 Ge at 1.71 Å, 2 Tb at 2.30–2.46 Å
O ×1 at 0.2019 0.0723 0.4018; neighbours 1 Ge at 1.73 Å, 2 Tb at 2.34–2.41 Å
O ×1 at 0.8843 0.5519 0.3342; neighbours 1 Ge at 1.76 Å, 2 Tb at 2.32 Å
O ×1 at 0.0915 0.4715 0.6595; neighbours 1 Ge at 1.72 Å, 2 Tb at 2.33 Å
O ×1 at 0.4397 0.6617 0.6932; neighbours 2 Ge at 1.76–1.78 Å, 1 Tb at 2.74 Å
O ×1 at 0.5253 0.3455 0.3615; neighbours 2 Ge at 1.75–1.91 Å, 1 Tb at 2.49 Å
O ×1 at 0.7481 0.7596 0.9532; neighbours 2 Ge at 1.80–2.02 Å, 1 Cu at 1.90 Å, 1 Mg at 2.08 Å
O ×1 at 0.6451 0.2291 0.8013; neighbours 1 Ge at 1.73 Å, 1 Mg at 2.06 Å, 1 Tb at 2.27 Å
O ×1 at 0.3485 0.7826 0.1833; neighbours 1 Ge at 1.82 Å, 1 Cu at 1.95 Å, 1 Mg at 2.08 Å, 1 Tb at 2.33 Å
O ×1 at 0.7053 0.0106 0.2183; neighbours 1 Ge at 1.74 Å, 1 Mg at 1.98 Å, 1 Tb at 2.25 Å
O ×1 at 0.2772 0.0084 0.7893; neighbours 1 Ge at 1.75 Å, 1 Mg at 2.10 Å, 1 Cu at 2.19 Å, 1 Tb at 2.32 Å
O ×1 at 0.2776 0.3134 0.0361; neighbours 2 Ge at 1.79–1.83 Å, 1 Mg at 2.32 Å
Volume 262.6 Å³ per formula unit, formation energy -1086 kcal/mol